Polymorphs of Mg6BSn (calculated, ±1.2 kcal/mol)

1) Pm, 173.7 Å³ per formula unit, energy above the lowest 0.0 kcal/mol; a = 5.871 Å, b = 4.264 Å, c = 7.531 Å, β = 112.9 °
   Mg (0.993, 0.000, 0.236): 2 B at 2.52 Å, 7 Mg at 2.80–3.24 Å, 1 Sn at 3.43 Å
   Mg (0.405, 0.000, 0.134): 2 B at 2.64 Å, 9 Mg at 2.80–3.52 Å, 1 Sn at 3.13 Å
   Mg (0.811, 0.000, 0.562): 6 Mg at 3.04–3.18 Å, 2 Sn at 3.10–3.13 Å
   Mg (0.717, 0.500, 0.933): 1 B at 2.35 Å, 7 Mg at 2.91–3.52 Å, 2 Sn at 2.93 Å
   Mg (0.146, 0.500, 0.830): 1 B at 2.32 Å, 2 Sn at 2.87 Å, 6 Mg at 2.91–3.13 Å
   Mg (0.405, 0.500, 0.454): 1 B at 2.29 Å, 2 Sn at 2.93 Å, 7 Mg at 3.06–3.35 Å
   Sn (0.384, 0.000, 0.713): 10 Mg at 2.87–3.43 Å
   B (0.139, 0.500, 0.137): 7 Mg at 2.29–2.64 Å

2) Amm2, 162.0 Å³ per formula unit, energy above the lowest 9.1 kcal/mol; a = 3.939 Å, b = 8.558 Å, c = 9.612 Å
   Mg (0.500, 0.756, 0.857): 1 B at 2.46 Å, 8 Mg at 2.88–3.25 Å, 2 Sn at 3.22 Å
   Mg (0.000, 0.674, 0.117): 2 B at 2.67 Å, 8 Mg at 2.93–3.50 Å, 2 Sn at 3.41 Å
   Mg (0.000, 0.500, 0.838): 2 Sn at 2.93 Å, 8 Mg at 2.95–3.50 Å
   Mg (0.000, 0.500, 0.379): 2 B at 2.48 Å, 6 Mg at 2.88–2.93 Å, 2 Sn at 2.98 Å
   Sn (0.500, 0.500, 0.612): 12 Mg at 2.93–3.41 Å
   B (0.500, 0.500, 0.222): 8 Mg at 2.46–2.67 Å